# Crystal structures (calculated, ±0.05 eV per atom)

### GdPdSi
Space group C2/m (No. 12), 12 atoms in the conventional cell
Cell: a = 10.293 Å, b = 4.243 Å, c = 7.019 Å, β = 132.38 °
Gd ×4 at 0.4483 0.0000 0.1868; neighbours 6 Si at 3.01–3.29 Å, 6 Pd at 3.02–3.18 Å, 6 Gd at 3.43–4.24 Å
Si ×4 at 0.1524 0.0000 0.5981; neighbours 1 Si at 2.43 Å, 3 Pd at 2.46–2.67 Å, 6 Gd at 3.01–3.29 Å
Pd ×4 at 0.3165 0.5000 0.7503; neighbours 3 Si at 2.46–2.67 Å, 1 Pd at 2.95 Å, 6 Gd at 3.02–3.18 Å
Volume 56.6 Å³ per formula unit, formation energy -2.83 eV per formula unit

### SrZnEuWO6
Space group F-43m (No. 216), 40 atoms in the conventional cell
Cell: a = 7.911 Å
Sr ×4 at 0.0000 0.0000 0.5000; neighbours 12 O at 2.80 Å
Eu ×4 at 0.0000 0.0000 0.0000; neighbours 12 O at 2.80 Å
Zn ×4 at 0.2500 0.2500 0.7500; neighbours 6 O at 2.05 Å
W ×4 at 0.7500 0.2500 0.7500; neighbours 6 O at 1.91 Å
O ×24 at 0.0092 0.7500 0.7500; neighbours 1 W at 1.91 Å, 1 Zn at 2.05 Å, 2 Eu at 2.80 Å, 2 Sr at 2.80 Å
Volume 123.8 Å³ per formula unit, formation energy -27.29 eV per formula unit
Same arrangement of atoms: BaSrFeBiO6, NaLaHfSnO6, BaCaHfWO6, NaLaZrSnO6

* * *

# Crystal structure (±5 kJ/mol per atom)

### K3FeTiH4S4O19
Space group Cc (No. 9), 128 atoms in the conventional cell
Cell: a = 7.535 Å, b = 17.143 Å, c = 12.558 Å, β = 94.56 °
K ×4 at 0.9978 0.8647 0.2480
K ×4 at 0.2492 0.7497 0.0000
K ×4 at 0.5004 0.9699 0.2499
Ti ×4 at 0.3870 0.6089 0.3589
Fe ×4 at 0.6237 0.6132 0.1326
H ×4 at 0.8308 0.6889 0.0331
H ×4 at 0.1777 0.6902 0.4723
H ×4 at 0.7361 0.5967 0.9323
H ×4 at 0.2640 0.6009 0.5621
S ×4 at 0.9997 0.6722 0.2517
S ×4 at 0.4977 0.7740 0.2497
S ×4 at 0.2370 0.5569 0.9806
S ×4 at 0.7625 0.5582 0.5196
O ×4 at 0.1561 0.5033 0.0714
O ×4 at 0.8400 0.5058 0.4256
O ×4 at 0.3923 0.5997 0.0321
O ×4 at 0.6020 0.5993 0.4691
O ×4 at 0.8444 0.6186 0.2342
O ×4 at 0.1562 0.6182 0.2704
O ×4 at 0.5425 0.7247 0.1581
O ×4 at 0.4490 0.7211 0.3385
O ×4 at 0.6499 0.8202 0.2908
O ×4 at 0.3463 0.8228 0.2146
O ×4 at 0.0204 0.7184 0.1563
O ×4 at 0.9825 0.7201 0.3457
O ×4 at 0.4977 0.5783 0.2525
O ×4 at 0.7791 0.9467 0.1205
O ×4 at 0.2145 0.9494 0.3786
O ×4 at 0.2015 0.9983 0.0991
O ×4 at 0.8052 0.9997 0.4020
O ×4 at 0.7340 0.6534 0.0139
O ×4 at 0.2724 0.6529 0.4856
Volume 404.3 Å³ per formula unit, formation energy −4881 kJ/mol